# Crystal structures (computed, machine-learned potential, ±5 kJ/mol per atom)

LiCrP4O12
Space group C2/c (No. 15), 72 atoms in the conventional cell
Cell: a = 11.668 Å, b = 8.116 Å, c = 9.787 Å, β = 119.48 °
Li ×4 at 0.2500 0.7500 0.0000; neighbours 6 O at 1.93–2.18 Å
Cr ×4 at 0.0000 0.0572 0.2500; neighbours 6 O at 1.95–1.99 Å
P ×8 at 0.0067 0.2597 0.9744; neighbours 4 O at 1.47–1.58 Å
P ×8 at 0.2038 0.4888 0.1975; neighbours 4 O at 1.45–1.60 Å
O ×8 at 0.9618 0.2344 0.0924; neighbours 1 P at 1.50 Å, 1 Cr at 1.99 Å, 1 Li at 2.18 Å
O ×8 at 0.7652 0.5923 0.6559; neighbours 1 P at 1.45 Å, 1 Li at 1.93 Å
O ×8 at 0.1891 0.0713 0.3200; neighbours 1 P at 1.50 Å, 1 Cr at 1.97 Å, 1 Li at 2.12 Å
O ×8 at 0.9058 0.3743 0.8378; neighbours 2 P at 1.58–1.60 Å
O ×8 at 0.1357 0.3687 0.0489; neighbours 2 P at 1.58–1.60 Å
O ×8 at 0.0336 0.1140 0.9046; neighbours 1 P at 1.47 Å, 1 Cr at 1.95 Å
Volume 201.7 Å³ per formula unit, formation energy -4306 kJ/mol

H2Si2O5
Space group Cc (No. 9), 36 atoms in the conventional cell
Cell: a = 15.350 Å, b = 5.513 Å, c = 4.987 Å, β = 90.95 °
Si ×4 at 0.8468 0.6594 0.5817; neighbours 4 O at 1.60 Å
Si ×4 at 0.6502 0.8443 0.5609; neighbours 4 O at 1.61 Å
H ×4 at 0.9235 0.9549 0.3764; neighbours 1 O at 0.97 Å
H ×4 at 0.5730 0.5104 0.6196; neighbours 1 O at 0.97 Å
O ×4 at 0.7502 0.7626 0.5308; neighbours 2 Si at 1.60 Å
O ×4 at 0.8610 0.5681 0.8852; neighbours 2 Si at 1.61 Å
O ×4 at 0.6323 0.9300 0.8630; neighbours 2 Si at 1.61 Å
O ×4 at 0.9179 0.8735 0.5484; neighbours 1 H at 0.97 Å, 1 Si at 1.62 Å
O ×4 at 0.5852 0.6253 0.4772; neighbours 1 H at 0.97 Å, 1 Si at 1.62 Å
Volume 105.5 Å³ per formula unit, formation energy -2137 kJ/mol

CaCo2HoO6
Space group Pmn2_1 (No. 31), 20 atoms in the conventional cell
Cell: a = 7.308 Å, b = 5.352 Å, c = 5.154 Å
Ca ×2 at 0.0000 0.6936 0.4873; neighbours 10 O at 2.26–3.13 Å
Ho ×2 at 0.0000 0.1833 0.0175; neighbours 10 O at 2.23–3.20 Å
Co ×4 at 0.2500 0.7451 0.0007; neighbours 6 O at 1.88–1.93 Å
O ×2 at 0.5000 0.7304 0.0945; neighbours 2 Co at 1.89 Å, 2 Ho at 2.23–3.01 Å, 2 Ca at 2.34–3.13 Å
O ×4 at 0.2034 0.4484 0.1954; neighbours 2 Co at 1.91 Å, 1 Ho at 2.25 Å, 2 Ca at 2.49–2.54 Å
O ×4 at 0.2065 0.9567 0.2976; neighbours 2 Co at 1.93 Å, 1 Ca at 2.28 Å, 2 Ho at 2.42–2.54 Å
O ×2 at 0.5000 0.2262 0.4179; neighbours 2 Co at 1.88 Å, 2 Ho at 2.25–3.20 Å, 2 Ca at 2.26–2.97 Å
Volume 100.8 Å³ per formula unit, formation energy -2201 kJ/mol

CsFeBP3O11
Space group Pnma (No. 62), 68 atoms in the conventional cell
Cell: a = 8.595 Å, b = 12.751 Å, c = 8.405 Å
Cs ×4 at 0.6476 0.2500 0.8617; neighbours 14 O at 3.14–3.76 Å
Fe ×4 at 0.0000 0.0000 0.0000; neighbours 6 O at 1.95–2.02 Å
B ×4 at 0.3149 0.2500 0.1739; neighbours 4 O at 1.45–1.47 Å
P ×4 at 0.0170 0.2500 0.0653; neighbours 4 O at 1.51–1.54 Å
P ×8 at 0.6280 0.9579 0.8821; neighbours 4 O at 1.49–1.58 Å
O ×4 at 0.8648 0.2500 0.1618; neighbours 1 B at 1.45 Å, 1 P at 1.54 Å, 1 Cs at 3.14 Å
O ×4 at 0.1469 0.2500 0.1915; neighbours 1 B at 1.45 Å, 1 P at 1.54 Å, 1 Cs at 3.76 Å
O ×4 at 0.5000 0.0000 0.0000; neighbours 2 P at 1.58 Å, 2 Cs at 3.62 Å
O ×8 at 0.6283 0.8393 0.9201; neighbours 1 B at 1.47 Å, 1 P at 1.55 Å, 1 Cs at 3.21 Å
O ×8 at 0.0223 0.1537 0.9604; neighbours 1 P at 1.51 Å, 1 Fe at 2.00 Å, 2 Cs at 3.16–3.54 Å
O ×8 at 0.7775 0.0115 0.9228; neighbours 1 P at 1.49 Å, 1 Fe at 2.02 Å, 1 Cs at 3.28 Å
O ×8 at 0.5713 0.9788 0.7179; neighbours 1 P at 1.49 Å, 1 Fe at 1.95 Å, 1 Cs at 3.72 Å
Volume 230.3 Å³ per formula unit, formation energy -4076 kJ/mol